# Crystal structures (calculated, ±0.03 eV per atom)

Li2AlVO4
Space group Pmn2_1 (No. 31), 16 atoms in the conventional cell
Cell: a = 6.287 Å, b = 5.514 Å, c = 4.783 Å
Li ×4 at 0.7511 0.3345 0.9868; neighbours 4 O at 1.94–1.97 Å
Al ×2 at 0.5000 0.1726 0.4961; neighbours 4 O at 1.76 Å
V ×2 at 0.5000 0.8318 0.9828; neighbours 4 O at 1.88–1.94 Å
O ×2 at 0.5000 0.1581 0.8669; neighbours 1 Al at 1.77 Å, 1 V at 1.88 Å, 2 Li at 1.94 Å
O ×2 at 0.5000 0.8655 0.3869; neighbours 1 Al at 1.77 Å, 1 V at 1.94 Å, 2 Li at 1.97 Å
O ×4 at 0.7637 0.6784 0.8969; neighbours 1 Al at 1.76 Å, 1 V at 1.91 Å, 2 Li at 1.95–1.97 Å
Volume 82.9 Å³ per formula unit, formation energy -21.52 eV per formula unit

---

Cs2Tc2O5
Space group P4/mmm (No. 123), 9 atoms in the conventional cell
Cell: a = 3.914 Å, c = 9.197 Å
Cs ×1 at 0.0000 0.0000 0.0000; neighbours 8 O at 3.08 Å
Cs ×1 at 0.0000 0.0000 0.5000; neighbours 12 O at 2.77–2.96 Å
Tc ×2 at 0.5000 0.5000 0.2805; neighbours 5 O at 1.97–2.02 Å
O ×4 at 0.5000 0.0000 0.2585; neighbours 2 Tc at 1.97 Å, 4 Cs at 2.96–3.08 Å
O ×1 at 0.5000 0.5000 0.5000; neighbours 2 Tc at 2.02 Å, 4 Cs at 2.77 Å
Volume 140.9 Å³ per formula unit, formation energy -11.92 eV per formula unit
Same arrangement of atoms: Rb2Hf2O5

---

RbTiPO5
Space group Pna2_1 (No. 33), 64 atoms in the conventional cell
Cell: a = 12.912 Å, b = 6.471 Å, c = 10.552 Å
Rb ×4 at 0.6054 0.1915 0.4569; neighbours 10 O at 2.75–3.71 Å
Rb ×4 at 0.8834 0.2824 0.2059; neighbours 9 O at 2.75–3.44 Å
Ti ×4 at 0.7476 0.7685 0.2745; neighbours 6 O at 1.74–2.08 Å
Ti ×4 at 0.8730 0.9994 0.5264; neighbours 6 O at 1.72–2.14 Å
P ×4 at 0.6804 0.0015 0.0139; neighbours 4 O at 1.53–1.55 Å
P ×4 at 0.9994 0.8336 0.2678; neighbours 4 O at 1.52–1.55 Å
O ×4 at 0.7521 0.9578 0.1269; neighbours 1 P at 1.54 Å, 1 Ti at 1.98 Å, 2 Rb at 2.82–3.09 Å
O ×4 at 0.7514 0.0425 0.8985; neighbours 1 P at 1.55 Å, 1 Ti at 1.96 Å, 2 Rb at 2.99–3.16 Å
O ×4 at 0.6126 0.1905 0.0413; neighbours 1 P at 1.53 Å, 1 Ti at 2.01 Å, 1 Rb at 3.44 Å
O ×4 at 0.6142 0.8109 0.9846; neighbours 1 P at 1.53 Å, 1 Ti at 2.07 Å, 3 Rb at 2.85–3.71 Å
O ×4 at 0.0945 0.6933 0.2873; neighbours 1 P at 1.54 Å, 1 Ti at 2.00 Å, 1 Rb at 3.07 Å
O ×4 at 0.2771 0.4555 0.6363; neighbours 2 Ti at 1.72–2.08 Å, 2 Rb at 2.78–3.07 Å
O ×4 at 0.7781 0.9627 0.3827; neighbours 2 Ti at 1.74–1.96 Å, 2 Rb at 2.79–3.10 Å
O ×4 at 0.5138 0.4805 0.8788; neighbours 1 P at 1.52 Å, 1 Ti at 2.14 Å, 2 Rb at 2.75–2.98 Å
O ×4 at 0.4871 0.4608 0.6446; neighbours 1 P at 1.55 Å, 1 Ti at 1.95 Å, 2 Rb at 2.75–3.05 Å
O ×4 at 0.5986 0.2020 0.7470; neighbours 1 P at 1.54 Å, 1 Ti at 2.05 Å, 2 Rb at 2.76–3.06 Å
Volume 110.2 Å³ per formula unit, formation energy -23.23 eV per formula unit

### ZnCuP2O7
Space group P-1 (No. 2), 22 atoms in the conventional cell
Cell: a = 6.063 Å, b = 6.264 Å, c = 7.017 Å, α = 69.49 °, β = 76.51 °, γ = 80.78 °
Zn ×2 at 0.9401 0.2844 0.2012
Cu ×2 at 0.6595 0.0936 0.7768
P ×2 at 0.1560 0.2099 0.7651
P ×2 at 0.5988 0.6394 0.6733
O ×2 at 0.7496 0.6222 0.4553
O ×2 at 0.9877 0.0685 0.7404
O ×2 at 0.6316 0.2455 0.3715
O ×2 at 0.4012 0.6050 0.1901
O ×2 at 0.9590 0.6307 0.1136
O ×2 at 0.6559 0.9503 0.1411
O ×2 at 0.2674 0.2146 0.2652
Volume 120.9 Å³ per formula unit, formation energy -23.69 eV per formula unit

---

### Na6MgZr3Si2P4O24
Space group P1 (No. 1), 40 atoms in the conventional cell
Cell: a = 8.953 Å, b = 8.978 Å, c = 8.980 Å, α = 90.61 °, β = 119.34 °, γ = 119.86 °
Na ×1 at 0.0002 0.5069 0.9998
Na ×1 at 0.0048 0.0105 0.5220
Na ×1 at 0.8357 0.2516 0.2146
Na ×1 at 0.1488 0.7598 0.7717
Na ×1 at 0.4977 0.3780 0.7691
Na ×1 at 0.4820 0.5841 0.2292
Mg ×1 at 0.2953 0.1500 0.9437
Zr ×1 at 0.2996 0.6514 0.4449
Zr ×1 at 0.7061 0.8504 0.0595
Zr ×1 at 0.7007 0.3479 0.5547
Si ×1 at 0.7906 0.5401 0.2400
Si ×1 at 0.2030 0.4511 0.7566
P ×1 at 0.2148 0.2501 0.2631
P ×1 at 0.7901 0.7501 0.7340
P ×1 at 0.4849 0.9472 0.2324
P ×1 at 0.5116 0.0530 0.7600
O ×1 at 0.0048 0.5799 0.2725
O ×1 at 0.6717 0.9576 0.2496
O ×1 at 0.0030 0.4352 0.7343
O ×1 at 0.3292 0.0432 0.7412
O ×1 at 0.4034 0.2984 0.4531
O ×1 at 0.2525 0.2287 0.1217
O ×1 at 0.5951 0.6965 0.5480
O ×1 at 0.7536 0.7817 0.8795
O ×1 at 0.3520 0.7635 0.2476
O ×1 at 0.7918 0.7218 0.2322
O ×1 at 0.6593 0.2369 0.7554
O ×1 at 0.2041 0.2760 0.7652
O ×1 at 0.5880 0.1079 0.3957
O ×1 at 0.6014 0.3631 0.0647
O ×1 at 0.4262 0.8963 0.6041
O ×1 at 0.4063 0.6352 0.9361
O ×1 at 0.3556 0.9656 0.0576
O ×1 at 0.7818 0.5022 0.4155
O ×1 at 0.6410 0.0307 0.9380
O ×1 at 0.2191 0.5077 0.5889
O ×1 at 0.1877 0.4092 0.2584
O ×1 at 0.0167 0.0858 0.2370
O ×1 at 0.8044 0.5849 0.7475
O ×1 at 0.9853 0.9096 0.7611
Volume 513.9 Å³ per formula unit, formation energy -118.34 eV per formula unit